# Crystal structures (calculated, ±0.05 eV per atom)

### LaVH2I4O15
Space group P2_1 (No. 4), 46 atoms in the conventional cell
Cell: a = 7.024 Å, b = 14.207 Å, c = 7.130 Å, β = 116.89 °
La ×2 at 0.0764 0.7431 0.4256
V ×2 at 0.5835 0.5726 0.7966
H ×2 at 0.9392 0.9670 0.8147
H ×2 at 0.7351 0.9730 0.6012
I ×2 at 0.1671 0.6155 0.9628
I ×2 at 0.7542 0.4937 0.3174
I ×2 at 0.4643 0.8408 0.2370
I ×2 at 0.7436 0.7974 0.8604
O ×2 at 0.2456 0.6791 0.2044
O ×2 at 0.0956 0.7158 0.7892
O ×2 at 0.4351 0.5893 0.0055
O ×2 at 0.9468 0.5856 0.4333
O ×2 at 0.7723 0.4894 0.0682
O ×2 at 0.0684 0.8970 0.5673
O ×2 at 0.7011 0.7711 0.3523
O ×2 at 0.5962 0.9571 0.2968
O ×2 at 0.3962 0.8394 0.4530
O ×2 at 0.5166 0.8376 0.8901
O ×2 at 0.7761 0.6764 0.9764
O ×2 at 0.9577 0.8437 0.0953
O ×2 at 0.4063 0.6455 0.6287
O ×2 at 0.7354 0.5414 0.6888
O ×2 at 0.7831 0.9658 0.7522
Volume 317.3 Å³ per formula unit, formation energy -27.09 eV per formula unit

---

### Sr2MnSn2
Space group I4/mmm (No. 139), 10 atoms in the conventional cell
Cell: a = 3.820 Å, c = 21.040 Å
Sr ×4 at 0.0000 0.0000 0.3310
Mn ×2 at 0.5000 0.5000 0.0000
Sn ×4 at 0.0000 0.0000 0.0690
Volume 153.6 Å³ per formula unit, formation energy -1.08 eV per formula unit

---

### AlN3Cl3
Space group P1 (No. 1), 14 atoms in the conventional cell
Cell: a = 4.402 Å, b = 7.988 Å, c = 10.934 Å, α = 101.67 °, β = 100.23 °, γ = 93.35 °
Al ×1 at 0.0526 0.0420 0.5045
Al ×1 at 0.7928 0.4663 0.0460
N ×1 at 0.9444 0.9294 0.8281
N ×1 at 0.5438 0.6648 0.0745
N ×1 at 0.6688 0.9667 0.4254
N ×1 at 0.1291 0.1273 0.2371
N ×1 at 0.9849 0.9331 0.7324
N ×1 at 0.1197 0.1019 0.3311
Cl ×1 at 0.9438 0.5154 0.8843
Cl ×1 at 0.1009 0.5325 0.2225
Cl ×1 at 0.5258 0.8575 0.0699
Cl ×1 at 0.5038 0.2370 0.0154
Cl ×1 at 0.4237 0.8588 0.4981
Cl ×1 at 0.2660 0.2674 0.6307
Volume 184.4 Å³ per formula unit, formation energy -2.29 eV per formula unit

---

### ErCd2
Space group P6/mmm (No. 191), 3 atoms in the conventional cell
Cell: a = 4.862 Å, c = 3.399 Å
Er ×1 at 0.0000 0.0000 0.0000
Cd ×2 at 0.3333 0.6667 0.5000
Volume 69.6 Å³ per formula unit, formation energy -1.06 eV per formula unit

---

### Mg14CuSi
Space group Amm2 (No. 38), 32 atoms in the conventional cell
Cell: a = 9.899 Å, b = 6.354 Å, c = 10.733 Å
Mg ×2 at 0.5000 0.0000 0.6631
Mg ×2 at 0.5000 0.0000 0.1635
Mg ×4 at 0.0000 0.7478 0.3930
Mg ×4 at 0.5000 0.7487 0.4188
Mg ×8 at 0.2204 0.7526 0.5887
Mg ×4 at 0.2478 0.0000 0.8329
Mg ×4 at 0.2491 0.0000 0.3342
Cu ×2 at 0.0000 0.0000 0.6772
Si ×2 at 0.0000 0.0000 0.1702
Volume 337.5 Å³ per formula unit, formation energy 0.64 eV per formula unit

---

### Dy2ZnHg
Space group Fm-3m (No. 225), 16 atoms in the conventional cell
Cell: a = 7.206 Å
Dy ×8 at 0.2500 0.2500 0.7500
Zn ×4 at 0.5000 0.5000 0.0000
Hg ×4 at 0.5000 0.0000 0.0000
Volume 93.6 Å³ per formula unit, formation energy -2.01 eV per formula unit

---

### Lu2O3
Space group Ia-3 (No. 206), 80 atoms in the conventional cell
Cell: a = 10.347 Å
Lu ×24 at 0.0000 0.2500 0.4667
Lu ×8 at 0.7500 0.2500 0.2500
O ×48 at 0.1525 0.8802 0.6087
Volume 69.2 Å³ per formula unit, formation energy -19.87 eV per formula unit

---

### Li3CoMn2O6
Space group C2/m (No. 12), 24 atoms in the conventional cell
Cell: a = 14.862 Å, b = 2.813 Å, c = 5.167 Å, β = 106.81 °
Li ×2 at 0.5000 0.0000 0.0000
Li ×4 at 0.1635 0.0000 0.3301
Mn ×4 at 0.1653 0.5000 0.8111
Co ×2 at 0.0000 0.0000 0.5000
O ×4 at 0.4270 0.0000 0.5946
O ×4 at 0.0841 0.0000 0.8697
O ×4 at 0.2546 0.5000 0.2476
Volume 103.4 Å³ per formula unit, formation energy -24.32 eV per formula unit